## Polymorphs of Fe8H10O17 (computed, ±5 kcal/mol)

1) P1, 313.4 Å³ per formula unit, energy above the lowest 20.7 kcal/mol; a = 6.014 Å, b = 9.522 Å, c = 10.974 Å, α = 85.9 °, β = 90.0 °, γ = 89.1 °
   Fe: 6 O at 1.83–2.58 Å
   H: 1 O at 0.96–1.01 Å
   O: 0 to 2 H at 0.96–1.01 Å, 1 to 4 Fe at 1.83–2.58 Å

2) P1, 311.9 Å³ per formula unit, energy above the lowest 20.1 kcal/mol; a = 6.027 Å, b = 9.497 Å, c = 10.935 Å, α = 85.2 °, β = 90.0 °, γ = 89.4 °
   Fe: 6 O at 1.82–2.41 Å
   H: 1 O at 0.96–1.01 Å
   O: 0 to 2 H at 0.96–1.01 Å, 1 to 4 Fe at 1.82–2.41 Å

3) P1, 315.9 Å³ per formula unit, energy above the lowest 12.2 kcal/mol; a = 6.004 Å, b = 10.001 Å, c = 10.556 Å, α = 94.5 °, β = 90.7 °, γ = 90.9 °
   Fe: 5 to 6 O at 1.85–2.24 Å
   H: 1 O at 0.96–1.01 Å
   O: 0 to 2 H at 0.96–1.01 Å, 0 to 4 Fe at 1.85–2.24 Å

4) P1, 321.4 Å³ per formula unit, energy above the lowest 11.9 kcal/mol; a = 6.002 Å, b = 10.178 Å, c = 10.524 Å, α = 90.3 °, β = 90.3 °, γ = 90.1 °
   Fe: 4 to 6 O at 1.82–2.33 Å
   H: 1 O at 0.96–1.03 Å
   O: 0 to 2 H at 0.96–1.03 Å, 0 to 4 Fe at 1.82–2.33 Å

5) P1, 318.8 Å³ per formula unit, energy above the lowest 24.0 kcal/mol; a = 6.002 Å, b = 9.845 Å, c = 10.818 Å, α = 94.0 °, β = 90.1 °, γ = 91.4 °
   Fe: 6 O at 1.85–2.55 Å
   H: 1 O at 0.96–1.01 Å
   O: 0 to 2 H at 0.96–1.01 Å, 1 to 4 Fe at 1.85–2.55 Å

6) P1, 320.5 Å³ per formula unit, energy above the lowest 11.3 kcal/mol; a = 6.000 Å, b = 9.936 Å, c = 10.782 Å, α = 94.2 °, β = 90.6 °, γ = 90.3 °
   Fe: 4 to 6 O at 1.86–2.28 Å
   H: 1 O at 0.96–1.00 Å
   O: 0 to 2 H at 0.96–1.00 Å, 0 to 3 Fe at 1.86–2.28 Å

7) P1, 322.9 Å³ per formula unit, energy above the lowest 12.4 kcal/mol; a = 6.036 Å, b = 10.253 Å, c = 10.436 Å, α = 90.8 °, β = 90.3 °, γ = 90.8 °
   Fe: 5 to 6 O at 1.82–2.22 Å
   H: 1 O at 0.96–1.01 Å
   O: 0 to 2 H at 0.96–1.01 Å, 0 to 4 Fe at 1.82–2.22 Å

8) P1, 318.7 Å³ per formula unit, energy above the lowest 0.0 kcal/mol; a = 6.009 Å, b = 10.130 Å, c = 10.487 Å, α = 93.0 °, β = 90.2 °, γ = 90.5 °
   Fe: 5 to 6 O at 1.84–2.37 Å
   H: 1 O at 0.96–1.01 Å
   O: 0 to 2 H at 0.96–1.01 Å, 0 to 4 Fe at 1.84–2.37 Å


## Polymorphs of MgFeHO2 (±7 meV/atom)

a) Cm, 51.4 Å³ per formula unit, energy above the lowest 0 meV/atom
   Mg: 3 H at 1.89–1.97 Å, 3 O at 2.15 Å
   Fe: 5 O at 1.86–2.08 Å
   H: 3 Mg at 1.89–1.97 Å
   O: 3 Fe at 1.86–1.94 Å
   O: 2 Fe at 2.08 Å, 3 Mg at 2.15 Å

b) Cm, 62.2 Å³ per formula unit, energy above the lowest 60 meV/atom
   Mg: 3 O at 2.08 Å
   Fe: 6 O at 2.04–2.26 Å
   H: 1 O at 0.97 Å
   O: 3 Mg at 2.08 Å, 3 Fe at 2.25 Å
   O: 1 H at 0.97 Å, 3 Fe at 2.04 Å

c) P3m1, 59.8 Å³ per formula unit, energy above the lowest 101 meV/atom
   Mg: 3 O at 2.10 Å
   Fe: 6 O at 2.03–2.28 Å
   H: 1 O at 0.97 Å
   O: 3 Mg at 2.10 Å, 3 Fe at 2.28 Å
   O: 1 H at 0.97 Å, 3 Fe at 2.03 Å


## Polymorphs of Fe21HO32

1) P1, 579.5 Å³ per formula unit, energy above the lowest 5 meV/atom; a = 8.332 Å, b = 8.337 Å, c = 8.342 Å, α = 90.0 °, β = 90.0 °, γ = 90.0 °
   Fe: 4 to 6 O at 1.75–2.09 Å
   H: 1 O at 0.98 Å
   O: 2 to 4 Fe at 1.75–2.09 Å, 0 to 1 H at 0.98 Å
2) Cc, 578.8 Å³ per formula unit, energy above the lowest 0 meV/atom; a = 11.782 Å, b = 11.775 Å, c = 16.687 Å, β = 90.2 °
   Fe: 4 to 6 O at 1.75–2.11 Å
   H: 1 O at 0.99 Å
   O: 2 to 4 Fe at 1.75–2.11 Å, 0 to 1 H at 0.99 Å
3) Cmc2_1, 578.9 Å³ per formula unit, energy above the lowest 1 meV/atom; a = 11.759 Å, b = 11.831 Å, c = 16.643 Å
   Fe: 4 to 6 O at 1.76–2.11 Å
   H: 1 O at 0.98 Å
   O: 2 to 4 Fe at 1.76–2.11 Å, 0 to 1 H at 0.98 Å


## Crystal structure (±0.05 eV/atom)

### Fe21HO32
Space group Cc (No. 9), 216 atoms in the conventional cell
Cell: a = 11.782 Å, b = 11.775 Å, c = 16.687 Å, β = 90.24 °
Fe ×4; neighbours 4 O at 1.89 Å
Fe ×4; neighbours 4 O at 1.86 Å
Fe ×4; neighbours 4 O at 1.86 Å
Fe ×4; neighbours 6 O at 1.92–2.10 Å
Fe ×4; neighbours 6 O at 1.92–2.08 Å
Fe ×4; neighbours 6 O at 1.92–2.11 Å
Fe ×4; neighbours 6 O at 1.92–2.08 Å
Fe ×4; neighbours 6 O at 1.92–2.10 Å
Fe ×4; neighbours 6 O at 1.92–2.08 Å
Fe ×4; neighbours 6 O at 1.92–2.09 Å
Fe ×4; neighbours 4 O at 1.75–1.93 Å
Fe ×4; neighbours 4 O at 1.75–1.93 Å
Fe ×4; neighbours 4 O at 1.76–1.94 Å
Fe ×4; neighbours 6 O at 1.93–2.08 Å
Fe ×4; neighbours 6 O at 1.93–2.05 Å
Fe ×4; neighbours 4 O at 1.81–2.01 Å
Fe ×4; neighbours 4 O at 1.85–1.90 Å
Fe ×4; neighbours 6 O at 1.92–2.10 Å
Fe ×4; neighbours 6 O at 1.92–2.10 Å
Fe ×4; neighbours 4 O at 1.88–1.90 Å
Fe ×4; neighbours 6 O at 1.93–2.07 Å
H ×4; neighbours 1 O at 0.99 Å
O ×4; neighbours 4 Fe at 1.93–2.07 Å
O ×4; neighbours 4 Fe at 1.93–2.07 Å
O ×4; neighbours 4 Fe at 1.93–2.07 Å
O ×4; neighbours 4 Fe at 1.93–2.07 Å
O ×4; neighbours 4 Fe at 1.89–2.08 Å
O ×4; neighbours 3 Fe at 1.86–1.92 Å
O ×4; neighbours 4 Fe at 1.90–2.09 Å
O ×4; neighbours 3 Fe at 1.87–1.92 Å
O ×4; neighbours 3 Fe at 1.86–1.92 Å
O ×4; neighbours 4 Fe at 1.89–2.08 Å
O ×4; neighbours 3 Fe at 1.87–1.92 Å
O ×4; neighbours 4 Fe at 1.93–2.07 Å
O ×4; neighbours 4 Fe at 1.93–2.07 Å
O ×4; neighbours 4 Fe at 1.94–2.06 Å
O ×4; neighbours 4 Fe at 1.93–2.06 Å
O ×4; neighbours 2 Fe at 1.75–1.83 Å
O ×4; neighbours 4 Fe at 1.93–2.07 Å
O ×4; neighbours 3 Fe at 1.87–1.93 Å
O ×4; neighbours 3 Fe at 1.90–1.96 Å
O ×4; neighbours 2 Fe at 1.75–1.81 Å
O ×4; neighbours 3 Fe at 1.87–1.93 Å
O ×4; neighbours 3 Fe at 1.85–1.92 Å
O ×4; neighbours 3 Fe at 1.87–1.93 Å
O ×4; neighbours 2 Fe at 1.76–1.83 Å
O ×4; neighbours 3 Fe at 1.87–1.93 Å
O ×4; neighbours 3 Fe at 1.86–1.92 Å
O ×4; neighbours 1 H at 0.99 Å, 2 Fe at 1.90–2.01 Å
O ×4; neighbours 3 Fe at 1.87–1.93 Å
O ×4; neighbours 4 Fe at 1.89–2.10 Å
O ×4; neighbours 4 Fe at 1.90–2.10 Å
O ×4; neighbours 4 Fe at 1.89–2.08 Å
O ×4; neighbours 4 Fe at 1.88–2.11 Å
Volume 578.8 Å³ per formula unit, formation energy -1.634 eV/atom


## M2Fe17H3, M = Tb, Ho, Er and Tm, space group P6_3/mmc (No. 194)

{"compound": "Tb2Fe17H3", "a (Å)": "8.557", "c (Å)": "8.267", "volume per formula unit (Å³)": "262.1", "M–H distance (Å)": "2.45", "energy of formation (eV/atom)": "−0.032"}
{"compound": "Ho2Fe17H3", "a (Å)": "8.536", "c (Å)": "8.258", "volume per formula unit (Å³)": "260.5", "M–H distance (Å)": "2.44", "energy of formation (eV/atom)": "−0.034"}
{"compound": "Er2Fe17H3", "a (Å)": "8.527", "c (Å)": "8.252", "volume per formula unit (Å³)": "259.8", "M–H distance (Å)": "2.43", "energy of formation (eV/atom)": "−0.035"}
{"compound": "Tm2Fe17H3", "a (Å)": "8.520", "c (Å)": "8.248", "volume per formula unit (Å³)": "259.2", "M–H distance (Å)": "2.43", "energy of formation (eV/atom)": "−0.035"}


## Crystal structure (±5 kJ/mol per atom)

### LiFeH2P2O6
Space group I-42d (No. 122), 96 atoms in the conventional cell
Cell: a = 10.538 Å, c = 9.896 Å
Li ×8 at 0.7500 0.9380 0.3750
Fe ×8 at 0.7500 0.2168 0.3750
P ×16 at 0.7504 0.0531 0.6522
H ×16 at 0.6196 0.0677 0.6623
O ×16 at 0.8125 0.1565 0.7387
O ×16 at 0.7888 0.0724 0.5043
O ×16 at 0.7850 0.9217 0.7016
Volume 137.4 Å³ per formula unit, formation energy -2230 kJ/mol


MgFe4H4O8
Space group Pm (No. 6), 17 atoms in the conventional cell
Cell: a = 4.859 Å, b = 2.981 Å, c = 10.951 Å, β = 94.16 °
Mg ×1 at 0.9854 0.5000 0.4462; neighbours 5 O at 1.98–2.13 Å
Fe ×1 at 0.4504 0.0000 0.6357; neighbours 6 O at 1.95–2.12 Å
Fe ×1 at 0.0992 0.0000 0.0963; neighbours 5 O at 1.98–2.11 Å
Fe ×1 at 0.4406 0.5000 0.3476; neighbours 5 O at 1.87–2.18 Å
Fe ×1 at 0.0596 0.5000 0.8510; neighbours 6 O at 1.93–2.20 Å
H ×1 at 0.8376 0.0000 0.2697; neighbours 1 O at 0.97 Å
H ×1 at 0.6227 0.0000 0.8505; neighbours 1 O at 0.98 Å
H ×1 at 0.8667 0.5000 0.6373; neighbours 1 O at 0.98 Å
H ×1 at 0.6494 0.5000 0.0049; neighbours 1 O at 0.96 Å
O ×1 at 0.7512 0.0000 0.3468; neighbours 1 H at 0.97 Å, 2 Fe at 2.12 Å, 2 Mg at 2.13 Å
O ×1 at 0.7509 0.0000 0.7855; neighbours 1 H at 0.98 Å, 3 Fe at 2.12–2.20 Å
O ×1 at 0.2342 0.5000 0.6930; neighbours 3 Fe at 1.95–1.98 Å
O ×1 at 0.1874 0.5000 0.2110; neighbours 3 Fe at 1.87–1.98 Å
O ×1 at 0.2673 0.0000 0.4651; neighbours 3 Fe at 2.01–2.18 Å, 2 Mg at 2.02 Å
O ×1 at 0.2613 0.0000 0.9252; neighbours 3 Fe at 1.93–2.08 Å
O ×1 at 0.7156 0.5000 0.5732; neighbours 1 H at 0.98 Å, 1 Mg at 1.98 Å, 2 Fe at 2.12 Å
O ×1 at 0.8483 0.5000 0.0080; neighbours 1 H at 0.96 Å, 3 Fe at 2.06–2.11 Å
Volume 158.2 Å³ per formula unit, formation energy -2475 kJ/mol


## Crystal structure (±0.05 eV/atom)

### Fe3H16P2O16
Space group C2/m (No. 12), 74 atoms in the conventional cell
Cell: a = 10.057 Å, b = 13.205 Å, c = 4.684 Å, β = 104.49 °
Fe ×2 at 0.5000 0.5000 0.0000; neighbours 6 O at 2.02–2.20 Å
Fe ×4 at 0.0000 0.3887 0.0000; neighbours 6 O at 2.09–2.13 Å
P ×4 at 0.8138 0.5000 0.3744; neighbours 4 O at 1.53–1.56 Å
H ×8 at 0.3112 0.6303 0.0543; neighbours 1 O at 0.98 Å
H ×8 at 0.3721 0.5840 0.3650; neighbours 1 O at 0.98 Å
H ×8 at 0.8701 0.6999 0.5113; neighbours 1 O at 0.98 Å
H ×8 at 0.9590 0.7837 0.7109; neighbours 1 O at 0.97 Å
O ×4 at 0.6577 0.5000 0.3656; neighbours 1 P at 1.56 Å, 1 Fe at 2.02 Å
O ×4 at 0.8925 0.5000 0.6986; neighbours 1 P at 1.53 Å, 2 Fe at 2.13 Å
O ×8 at 0.8437 0.4027 0.2198; neighbours 1 P at 1.54 Å, 1 Fe at 2.09 Å
O ×8 at 0.1014 0.1179 0.7993; neighbours 2 H at 0.98 Å, 1 Fe at 2.20 Å
O ×8 at 0.8974 0.7271 0.7113; neighbours 2 H at 0.97 Å, 1 Fe at 2.13 Å
Volume 301.1 Å³ per formula unit, formation energy -1.495 eV/atom


## Crystal structures (±5 kJ/mol per atom)

### FeHPO5
Space group P-1 (No. 2), 16 atoms in the conventional cell
Cell: a = 5.004 Å, b = 5.235 Å, c = 7.124 Å, α = 107.45 °, β = 107.15 °, γ = 99.57 °
Fe ×1 at 0.0000 0.0000 0.5000; neighbours 6 O at 1.96–2.02 Å
Fe ×1 at 0.0000 0.0000 0.0000; neighbours 6 O at 1.83–1.87 Å
P ×2 at 0.6686 0.3274 0.2429; neighbours 4 O at 1.50–1.56 Å
H ×2 at 0.3320 0.9557 0.2927; neighbours 1 O at 0.99 Å
O ×2 at 0.8813 0.0722 0.7543; neighbours 1 H at 0.99 Å, 2 Fe at 1.85–2.02 Å
O ×2 at 0.6783 0.1335 0.3660; neighbours 1 P at 1.52 Å, 1 Fe at 1.96 Å
O ×2 at 0.2765 0.3732 0.6235; neighbours 1 P at 1.50 Å, 1 Fe at 1.96 Å
O ×2 at 0.3610 0.2243 0.0636; neighbours 1 P at 1.56 Å, 1 Fe at 1.83 Å
O ×2 at 0.8959 0.3115 0.1343; neighbours 1 P at 1.55 Å, 1 Fe at 1.87 Å
Volume 81.7 Å³ per formula unit, formation energy -1335 kJ/mol

### FeH6P3O9
Space group Cc (No. 9), 76 atoms in the conventional cell
Cell: a = 13.462 Å, b = 6.400 Å, c = 9.615 Å, β = 105.73 °
Fe ×4 at 0.8046 0.1029 0.3565; neighbours 6 O at 1.95–2.03 Å
P ×4 at 0.7990 0.4101 0.9324; neighbours 1 H at 1.39 Å, 3 O at 1.51–1.57 Å
P ×4 at 0.9563 0.0972 0.6806; neighbours 1 H at 1.38 Å, 3 O at 1.51–1.56 Å
P ×4 at 0.6411 0.0380 0.5561; neighbours 1 H at 1.39 Å, 3 O at 1.50–1.57 Å
H ×4 at 0.7128 0.4334 0.9837; neighbours 1 P at 1.39 Å
H ×4 at 0.9310 0.2814 0.7380; neighbours 1 P at 1.38 Å
H ×4 at 0.5891 0.1976 0.6039; neighbours 1 P at 1.39 Å
H ×4 at 0.8983 0.3076 0.1369; neighbours 1 O at 0.99 Å
H ×4 at 0.6180 0.3314 0.2229; neighbours 1 O at 0.99 Å
H ×4 at 0.5149 0.1750 0.9565; neighbours 1 O at 0.98 Å
O ×4 at 0.7926 0.2011 0.8581; neighbours 1 P at 1.51 Å, 1 Fe at 1.95 Å
O ×4 at 0.8074 0.4097 0.3354; neighbours 1 P at 1.51 Å, 1 Fe at 1.98 Å
O ×4 at 0.8953 0.4221 0.0671; neighbours 1 H at 0.99 Å, 1 P at 1.57 Å
O ×4 at 0.9361 0.1196 0.5183; neighbours 1 P at 1.52 Å, 1 Fe at 2.02 Å
O ×4 at 0.9001 0.0838 0.2269; neighbours 1 P at 1.51 Å, 1 Fe at 2.02 Å
O ×4 at 0.5743 0.4401 0.2488; neighbours 1 H at 0.99 Å, 1 P at 1.56 Å
O ×4 at 0.6810 0.1148 0.1797; neighbours 1 P at 1.52 Å, 1 Fe at 2.03 Å
O ×4 at 0.5623 0.0770 0.9291; neighbours 1 H at 0.98 Å, 1 P at 1.57 Å
O ×4 at 0.7213 0.1377 0.4952; neighbours 1 P at 1.50 Å, 1 Fe at 1.97 Å
Volume 199.3 Å³ per formula unit, formation energy -2967 kJ/mol

### FeH2P2O9
Space group P2_1/c (No. 14), 56 atoms in the conventional cell
Cell: a = 4.877 Å, b = 8.564 Å, c = 14.968 Å, β = 94.54 °
Fe ×4 at 0.2372 0.9740 0.8562; neighbours 6 O at 1.80–2.10 Å
P ×4 at 0.2298 0.6639 0.5567; neighbours 4 O at 1.51–1.55 Å
P ×4 at 0.7138 0.7585 0.8065; neighbours 4 O at 1.48–1.55 Å
H ×4 at 0.3095 0.8199 0.6713; neighbours 1 O at 0.98 Å
H ×4 at 0.5720 0.7187 0.9355; neighbours 1 O at 0.98 Å
O ×4 at 0.9324 0.6086 0.5679; neighbours 1 P at 1.55 Å, 1 Fe at 1.86 Å
O ×4 at 0.4217 0.5368 0.5972; neighbours 1 P at 1.53 Å, 1 Fe at 1.83 Å
O ×4 at 0.2666 0.6938 0.4591; neighbours 1 P at 1.51 Å, 1 Fe at 2.10 Å
O ×4 at 0.2844 0.8217 0.6055; neighbours 1 H at 0.98 Å, 1 P at 1.55 Å
O ×4 at 0.9220 0.8956 0.8041; neighbours 1 P at 1.55 Å, 1 Fe at 1.80 Å
O ×4 at 0.4238 0.8302 0.7841; neighbours 1 P at 1.55 Å, 1 Fe at 1.91 Å
O ×4 at 0.7743 0.6410 0.7378; neighbours 1 P at 1.48 Å, 1 Fe at 2.00 Å
O ×4 at 0.7245 0.6845 0.9008; neighbours 1 H at 0.98 Å, 1 P at 1.54 Å
O ×4 at 0.2176 0.4829 0.9078
Volume 155.8 Å³ per formula unit, formation energy -2042 kJ/mol

### FeH2PO5
Space group C2/c (No. 15), 36 atoms in the conventional cell
Cell: a = 6.662 Å, b = 7.741 Å, c = 7.352 Å, β = 114.67 °
Fe ×4 at 0.7500 0.2500 0.5000; neighbours 6 O at 1.91–2.17 Å
P ×4 at 0.5000 0.4184 0.7500; neighbours 4 O at 1.52–1.54 Å
H ×8 at 0.4093 0.9604 0.7977; neighbours 1 O at 1.00 Å
O ×8 at 0.2068 0.0334 0.8475; neighbours 1 P at 1.54 Å, 1 Fe at 1.97 Å
O ×8 at 0.5290 0.3067 0.5923; neighbours 1 P at 1.52 Å, 1 Fe at 1.91 Å
O ×4 at 0.5000 0.8849 0.7500; neighbours 2 H at 1.00 Å, 2 Fe at 2.17 Å
Volume 86.1 Å³ per formula unit, formation energy -1625 kJ/mol


## Polymorphs of Fe6H17P4O27 (±8 kcal/mol)

1) C2/c, 511.5 Å³ per formula unit, energy above the lowest 2.5 kcal/mol
   Fe: 6 O at 1.92–2.12 Å
   P: 4 O at 1.52–1.54 Å
   H: 1 O at 0.96–0.99 Å
   O: 0 to 1 P at 1.52–1.54 Å, 0 to 3 Fe at 1.92–2.12 Å, 0 to 2 H at 0.96–0.99 Å
2) C2/c, 511.5 Å³ per formula unit, energy above the lowest 0.0 kcal/mol
   Fe: 6 O at 1.93–2.16 Å
   P: 4 O at 1.52–1.54 Å
   H: 1 O at 0.96–0.99 Å
   O: 0 to 1 P at 1.52–1.54 Å, 0 to 3 Fe at 1.93–2.16 Å, 0 to 2 H at 0.96–0.99 Å